# Relaxed crystal structures (calculated, ±0.07 eV per atom)

Dy3Ni6Si2
Space group Im-3m (No. 229), 44 atoms in the conventional cell
Cell: a = 8.721 Å
Dy ×12 at 0.0000 0.0000 0.7151; neighbours 8 Ni at 2.80–2.92 Å, 4 Si at 3.10 Å, 5 Dy at 3.51–3.75 Å
Si ×8 at 0.2500 0.2500 0.7500; neighbours 6 Ni at 2.40 Å, 6 Dy at 3.10 Å
Ni ×24 at 0.3312 0.3312 0.0000; neighbours 2 Si at 2.40 Å, 6 Ni at 2.52–2.94 Å, 4 Dy at 2.80–2.92 Å
Volume 165.8 Å³ per formula unit, formation energy −7.16 eV per formula unit

DyNiSn4
Space group Cmmm (No. 65), 24 atoms in the conventional cell
Cell: a = 4.341 Å, b = 28.259 Å, c = 4.395 Å
Dy ×4 at 0.0000 0.6922 0.5000; neighbours 10 Sn at 3.16–3.42 Å, 6 Dy at 3.92–4.39 Å
Ni ×4 at 0.0000 0.9484 0.0000; neighbours 8 Sn at 2.62–2.72 Å, 1 Ni at 2.92 Å
Sn ×4 at 0.0000 0.8914 0.5000; neighbours 2 Ni at 2.72 Å, 5 Sn at 3.07–3.09 Å, 2 Dy at 3.21 Å
Sn ×4 at 0.0000 0.7850 0.0000; neighbours 2 Sn at 2.94 Å, 6 Dy at 3.16–3.42 Å
Sn ×4 at 0.0000 0.6090 0.0000; neighbours 2 Ni at 2.71 Å, 5 Sn at 3.08 Å, 2 Dy at 3.22 Å
Sn ×2 at 0.5000 0.0000 0.0000; neighbours 4 Ni at 2.62 Å, 6 Sn at 3.08 Å
Sn ×2 at 0.5000 0.5000 0.5000; neighbours 4 Ni at 2.64 Å, 6 Sn at 3.07–3.09 Å
Volume 134.8 Å³ per formula unit, formation energy −2.64 eV per formula unit

DyNi4Sn
Space group P6/mmm (No. 191), 18 atoms in the conventional cell
Cell: a = 8.844 Å, c = 4.045 Å
Dy ×1 at 0.0000 0.0000 0.0000; neighbours 18 Ni at 2.70–3.29 Å, 2 Dy at 4.04 Å
Dy ×2 at 0.3333 0.6667 0.5000; neighbours 12 Ni at 3.14 Å, 6 Sn at 3.26 Å, 2 Dy at 4.04 Å
Ni ×6 at 0.1765 0.3530 0.0000; neighbours 6 Ni at 2.45–2.70 Å, 2 Sn at 2.48 Å, 3 Dy at 2.70–3.14 Å
Ni ×6 at 0.2928 0.0000 0.5000; neighbours 6 Ni at 2.45–2.59 Å, 2 Sn at 2.73 Å, 4 Dy at 3.14–3.29 Å
Sn ×3 at 0.5000 0.0000 0.0000; neighbours 8 Ni at 2.48–2.73 Å, 4 Dy at 3.26 Å
Volume 91.3 Å³ per formula unit, formation energy −2.41 eV per formula unit

Dy6Ni2Sn
Space group Immm (No. 71), 36 atoms in the conventional cell
Cell: a = 9.171 Å, b = 9.557 Å, c = 10.107 Å
Dy ×8 at 0.5000 0.7953 0.2341; neighbours 2 Ni at 2.76–3.17 Å, 2 Sn at 3.07–3.32 Å, 12 Dy at 3.39–4.73 Å
Dy ×8 at 0.6943 0.5000 0.1758; neighbours 3 Ni at 2.71–2.88 Å, 1 Sn at 3.32 Å, 10 Dy at 3.39–3.72 Å
Dy ×8 at 0.2095 0.1848 0.0000; neighbours 3 Ni at 2.89–3.11 Å, 2 Sn at 3.20–3.57 Å, 10 Dy at 3.47–3.84 Å
Ni ×4 at 0.0000 0.1475 0.5000; neighbours 8 Dy at 2.76–3.11 Å, 1 Ni at 2.82 Å
Ni ×4 at 0.0000 0.0000 0.8780; neighbours 1 Ni at 2.47 Å, 8 Dy at 2.71–3.17 Å
Sn ×2 at 0.5000 0.0000 0.0000; neighbours 8 Dy at 3.07–3.20 Å
Sn ×2 at 0.0000 0.5000 0.0000; neighbours 12 Dy at 3.32–3.57 Å
Volume 221.5 Å³ per formula unit, formation energy −3.91 eV per formula unit

DyNiSn
Space group Pnma (No. 62), 12 atoms in the conventional cell
Cell: a = 7.081 Å, b = 4.444 Å, c = 7.581 Å
Dy ×4 at 0.0129 0.2500 0.7968; neighbours 6 Ni at 2.99–3.27 Å, 6 Sn at 3.09–3.18 Å, 6 Dy at 3.61–4.44 Å
Ni ×4 at 0.8013 0.2500 0.4159; neighbours 4 Sn at 2.58–2.76 Å, 6 Dy at 2.99–3.27 Å
Sn ×4 at 0.6916 0.2500 0.0875; neighbours 4 Ni at 2.58–2.76 Å, 6 Dy at 3.09–3.18 Å
Volume 59.6 Å³ per formula unit, formation energy −2.37 eV per formula unit

Dy4Ni12Sn25
Space group Im-3 (No. 204), 82 atoms in the conventional cell
Cell: a = 11.779 Å
Dy ×8 at 0.7500 0.7500 0.7500; neighbours 6 Ni at 3.23 Å, 12 Sn at 3.28–3.58 Å
Ni ×24 at 0.8381 0.0000 0.3205; neighbours 6 Sn at 2.49–2.64 Å, 2 Dy at 3.23 Å
Sn ×24 at 0.7512 0.0000 0.8726; neighbours 3 Ni at 2.49–2.57 Å, 5 Sn at 3.00–3.31 Å, 2 Dy at 3.28 Å
Sn ×24 at 0.8701 0.5000 0.8733; neighbours 3 Ni at 2.53–2.64 Å, 5 Sn at 2.98–3.31 Å, 2 Dy at 3.58 Å
Sn ×2 at 0.5000 0.5000 0.5000; neighbours 12 Sn at 3.29 Å
Volume 817.1 Å³ per formula unit, formation energy −16.21 eV per formula unit

DyNiZn
Space group P-62m (No. 189), 9 atoms in the conventional cell
Cell: a = 6.971 Å, c = 3.764 Å
Dy ×3 at 0.4106 0.4106 0.5000; neighbours 5 Ni at 2.82–2.86 Å, 6 Zn at 3.06–3.12 Å, 6 Dy at 3.65–3.76 Å
Zn ×3 at 0.7575 0.7575 0.0000; neighbours 4 Ni at 2.53–2.70 Å, 2 Zn at 2.93 Å, 6 Dy at 3.06–3.12 Å
Ni ×2 at 0.6667 0.3333 0.0000; neighbours 3 Zn at 2.70 Å, 6 Dy at 2.82 Å
Ni ×1 at 0.0000 0.0000 0.5000; neighbours 6 Zn at 2.53 Å, 3 Dy at 2.86 Å
Volume 52.8 Å³ per formula unit, formation energy −1.37 eV per formula unit

DyNp3
Space group I4/mmm (No. 139), 8 atoms in the conventional cell
Cell: a = 4.642 Å, c = 9.285 Å
Dy ×2 at 0.0000 0.0000 0.0000; neighbours 14 Np at 3.28–4.64 Å, 4 Dy at 4.64 Å
Np ×4 at 0.0000 0.5000 0.2500; neighbours 14 Np at 3.28–4.64 Å, 4 Dy at 3.28 Å
Np ×2 at 0.0000 0.0000 0.5000; neighbours 6 Dy at 3.28–4.64 Å, 12 Np at 3.28–4.64 Å
Volume 100.0 Å³ per formula unit, formation energy 1.24 eV per formula unit